Polymorphs of K2CuTaSe4 (computed, from a machine-learned potential, ±7 meV/atom)

A) Fddd, 227.3 Å³ per formula unit, energy above the lowest 0 meV/atom; a = 5.719 Å, b = 13.408 Å, c = 23.721 Å; origin choice 2
   K (0.875, 0.375, 0.195): 8 Se at 3.43–3.61 Å
   Ta (0.375, 0.375, 0.875): 4 Se at 2.40 Å
   Cu (0.125, 0.625, 0.125): 4 Se at 2.46 Å
   Se (0.866, 0.729, 0.183): 1 Ta at 2.40 Å, 1 Cu at 2.46 Å, 4 K at 3.43–3.61 Å
B) C2/c, 227.3 Å³ per formula unit, energy above the lowest 0 meV/atom; a = 13.404 Å, b = 5.720 Å, c = 13.613 Å, β = 119.4 °
   K (0.180, 0.874, 0.110): 8 Se at 3.43–3.62 Å
   Ta (0.000, 0.876, 0.750): 4 Se at 2.39 Å
   Cu (0.000, 0.625, 0.250): 4 Se at 2.45 Å
   Se (0.838, 0.883, 0.134): 1 Ta at 2.39 Å, 1 Cu at 2.45 Å, 4 K at 3.44–3.62 Å
   Se (0.047, 0.634, 0.634): 1 Ta at 2.40 Å, 1 Cu at 2.46 Å, 4 K at 3.43–3.61 Å

Polymorphs of K2Fe2P2O7F2 (±10 kJ/mol)

1) Pbcn, 218.3 Å³ per formula unit, energy above the lowest 454.6 kJ/mol
   K: 8 O at 2.66–3.35 Å, 2 F at 2.99 Å
   Fe: 4 O at 1.85–2.34 Å
   P: 3 O at 1.48–1.59 Å, 1 F at 1.57 Å
   O: 0 to 2 P at 1.48–1.59 Å, 0 to 2 Fe at 1.85–2.34 Å, 2 to 3 K at 2.66–3.35 Å
   F: 1 P at 1.57 Å, 2 K at 2.99 Å

2) P2_1/c, 231.5 Å³ per formula unit, energy above the lowest 181.2 kJ/mol
   K: 4 to 6 O at 2.53–3.27 Å, 2 to 3 F at 2.68–2.98 Å
   Fe: 0 to 2 F at 1.87–2.26 Å, 2 to 6 O at 1.99–2.28 Å
   P: 4 O at 1.49–1.62 Å
   O: 1 to 2 P at 1.49–1.62 Å, 0 to 2 Fe at 1.99–2.28 Å, 1 to 2 K at 2.53–3.27 Å
   F: 1 to 2 Fe at 1.87–2.26 Å, 2 to 3 K at 2.68–2.98 Å

3) Pbcn, 196.9 Å³ per formula unit, energy above the lowest 0.0 kJ/mol
   K: 2 F at 2.54–2.62 Å, 7 O at 2.76–3.52 Å
   Fe: 2 F at 1.98–2.07 Å, 4 O at 2.10–2.21 Å
   P: 4 O at 1.51–1.62 Å
   O: 1 to 2 P at 1.51–1.62 Å, 1 to 3 K at 2.76–3.52 Å, 0 to 2 Fe at 2.10–2.21 Å
   F: 2 Fe at 1.98–2.07 Å, 2 K at 2.54–2.62 Å